Crystal structures of Y2W2O9 (calculated, machine-learned potential, ±8 kJ/mol)

1) P-1, 157.3 Å³ per formula unit, energy above the lowest 39.1 kJ/mol; a = 6.624 Å, b = 6.977 Å, c = 7.269 Å, α = 70.9 °, β = 84.7 °, γ = 82.8 °
   Y: 9 O at 2.29–2.57 Å
   W: 5 to 6 O at 1.78–2.18 Å
   O: 1 to 2 W at 1.78–2.18 Å, 1 to 3 Y at 2.29–2.57 Å

2) Pbcn, 166.5 Å³ per formula unit, energy above the lowest 73.2 kJ/mol; a = 22.810 Å, b = 5.291 Å, c = 5.519 Å
   Y: 7 O at 2.18–2.63 Å
   W: 6 O at 1.74–2.28 Å
   O: 0 to 2 W at 1.74–2.28 Å, 0 to 4 Y at 2.18–2.63 Å

3) Cmc2_1, 157.0 Å³ per formula unit, energy above the lowest 86.2 kJ/mol; a = 15.257 Å, b = 11.583 Å, c = 7.106 Å
   Y: 9 to 10 O at 2.06–3.14 Å
   W: 5 to 6 O at 1.78–2.07 Å
   O: 0 to 2 W at 1.78–2.07 Å, 0 to 3 Y at 2.06–3.14 Å

4) P2_1/c, 155.1 Å³ per formula unit, energy above the lowest 0.0 kJ/mol; a = 7.514 Å, b = 9.567 Å, c = 9.076 Å, β = 108.0 °
   Y: 8 to 9 O at 2.26–2.72 Å
   W: 6 O at 1.78–2.20 Å
   O: 1 to 2 W at 1.78–2.20 Å, 1 to 3 Y at 2.26–2.72 Å

* * *

Crystal structures of Y2WO6 (±1.4 kcal/mol)

1) P2_12_12_1, 114.9 Å³ per formula unit, relative energy 6.3 kcal/mol
   Y: 7 to 8 O at 2.21–2.86 Å
   W: 6 O at 1.82–2.14 Å
   O: 1 W at 1.82–2.14 Å, 2 to 3 Y at 2.21–2.86 Å

2) P2_12_12_1, 115.4 Å³ per formula unit, relative energy 4.1 kcal/mol
   Y: 7 to 8 O at 2.22–3.16 Å
   W: 6 O at 1.84–2.01 Å
   O: 1 W at 1.84–2.01 Å, 2 to 3 Y at 2.22–3.16 Å

3) P2/c, 110.4 Å³ per formula unit, relative energy 0.0 kcal/mol
   Y: 8 O at 2.23–3.14 Å
   W: 6 O at 1.83–2.07 Å
   O: 1 W at 1.83–2.07 Å, 2 to 3 Y at 2.23–3.14 Å

4) Pmmn, 113.6 Å³ per formula unit, relative energy 25.0 kcal/mol
   Y: 8 to 10 O at 2.23–3.17 Å
   W: 6 O at 1.82–1.99 Å
   O: 1 W at 1.82–1.99 Å, 3 Y at 2.23–3.17 Å